# Isostructural ErCoZ, Z = Si, Ge and Sn, Pnma (No. 62) (computed, machine-learned potential, ±0.05 eV per atom)

compound  a (Å)  b (Å)  c (Å)  volume per formula unit (Å³)  energy of formation (eV per formula unit)
ErCoSi    6.753  4.104  7.039  48.8                          -2.32
ErCoGe    6.815  4.176  7.145  50.8                          -2.30
ErCoSn    7.147  4.487  7.339  58.8                          -1.85

* * *

# Isostructural ErTSi, T = Co, Rh and Ir, Pnma (No. 62)

ErCoSi: a 6.753 Å; b 4.104 Å; c 7.039 Å; volume per formula unit 48.8 Å³; formation energy -2.32 eV per formula unit. ErRhSi: a 6.787 Å; b 4.172 Å; c 7.329 Å; volume per formula unit 51.9 Å³; formation energy -3.28 eV per formula unit. ErIrSi: a 6.741 Å; b 4.155 Å; c 7.388 Å; volume per formula unit 51.7 Å³; formation energy -3.33 eV per formula unit.

* * *

# Isostructural ErCuQ, Q = Ge, Sn and Pb, P6_3mc (No. 186) (±0.05 eV/atom)

compound,a (Å),c (Å),volume per formula unit (Å³),Q–Cu distance (Å),formation energy (eV/atom)
ErCuGe,4.214,7.056,54.3,2.47,-0.790
ErCuSn,4.459,7.159,61.6,2.65,-0.729
ErCuPb,4.510,7.228,63.7,2.69,-0.563